Reactions of LiF with fluorides of the 4d metals (calculated, from a machine-learned potential, ±0.07 eV)

element  reaction                reaction energy per formula unit formed (eV)  change in volume (%)
Zr       ZrF4 + 2 LiF → Li2ZrF6  -0.27                                         3.9
Ru       RuF4 + 2 LiF → Li2RuF6  -0.90                                         1.5
Pd       PdF4 + 2 LiF → Li2PdF6  -1.10                                         1.6

* * *

Reactions of PrF3 with fluorides of the alkali metals (±4 kJ/mol)

| element | reaction | energy per formula unit of product (kJ/mol) |
| --- | --- | --- |
| Na | NaF + PrF3 = NaPrF4 | -5 |
| K | KF + PrF3 = KPrF4 | -27 |
| Rb | RbF + PrF3 = RbPrF4 | -27 |